Crystal structures of MgCo2Bi2O8 (calculated, ±7 meV/atom)

A) C2/m, 172.5 Å³ per formula unit, relative energy 0 meV/atom
   Mg: 6 O at 2.04–2.12 Å
   Co: 6 O at 1.93 Å
   Bi: 6 O at 2.10 Å
   Bi: 6 O at 2.31–2.45 Å
   O: 1 Co at 1.93 Å, 2 Bi at 2.10–2.45 Å, 1 Mg at 2.12 Å
   O: 2 Co at 1.94 Å, 1 Bi at 2.10 Å
   O: 2 Co at 1.94 Å, 1 Mg at 2.04 Å, 1 Bi at 2.31 Å

B) Imm2, 170.2 Å³ per formula unit, relative energy 78 meV/atom
   Mg: 4 O at 2.04–2.06 Å
   Co: 6 O at 2.04–2.20 Å
   Bi: 6 O at 2.03–2.18 Å
   O: 2 Bi at 2.12 Å, 1 Co at 2.14 Å
   O: 1 Mg at 2.06 Å, 1 Bi at 2.08 Å, 2 Co at 2.12 Å
   O: 1 Bi at 2.03 Å, 2 Co at 2.04 Å
   O: 1 Mg at 2.04 Å, 2 Bi at 2.18 Å, 1 Co at 2.20 Å


Crystal structures of MgCo2Fe3SbP6O24 (±20 kJ/mol)

a) P1, 466.9 Å³ per formula unit, relative energy 183.9 kJ/mol; a = 8.642 Å, b = 8.649 Å, c = 8.758 Å, α = 119.4 °, β = 90.1 °, γ = 120.0 °
   Mg: 6 O at 2.07–2.16 Å
   Fe: 6 O at 1.92–2.10 Å, 0 to 1 Co at 2.58 Å
   Co: 6 O at 2.01–2.32 Å, 0 to 1 Fe at 2.58 Å
   Sb: 3 O at 2.01 Å
   P: 4 O at 1.50–1.57 Å
   O: 1 P at 1.50–1.57 Å, 0 to 2 Fe at 1.92–2.10 Å, 0 to 1 Co at 2.01–2.32 Å, 0 to 1 Mg at 2.07–2.16 Å, 0 to 1 Sb at 2.01 Å

b) R3, 447.4 Å³ per formula unit, relative energy 117.0 kJ/mol; a = 8.575 Å, c = 21.076 Å
   Mg: 6 O at 2.05 Å
   Fe: 6 O at 1.91–2.17 Å
   Co: 6 O at 2.12–2.23 Å
   Sb: 6 O at 1.91–1.99 Å
   P: 4 O at 1.50–1.59 Å
   O: 1 P at 1.50–1.59 Å, 0 to 1 Fe at 1.91–2.17 Å, 0 to 1 Co at 2.12–2.23 Å, 0 to 1 Sb at 1.91–1.99 Å, 0 to 1 Mg at 2.05 Å

c) P1, 444.1 Å³ per formula unit, relative energy 0.0 kJ/mol; a = 8.371 Å, b = 8.491 Å, c = 8.527 Å, α = 61.5 °, β = 61.6 °, γ = 61.8 °
   Mg: 6 O at 2.01–2.21 Å
   Fe: 6 O at 1.92–2.34 Å
   Co: 6 O at 2.02–2.28 Å
   Sb: 6 O at 1.91–1.98 Å
   P: 4 O at 1.48–1.62 Å
   O: 1 P at 1.48–1.62 Å, 0 to 1 Fe at 1.92–2.34 Å, 0 to 1 Mg at 2.01–2.21 Å, 0 to 1 Co at 2.02–2.28 Å, 0 to 1 Sb at 1.91–1.98 Å


Crystal structures of MgCo2Fe4O12 (±3 kcal/mol)

1) Cm, 200.4 Å³ per formula unit, relative energy 5.9 kcal/mol
   Mg: 4 O at 1.89–1.95 Å
   Fe: 5 to 6 O at 1.74–2.06 Å
   Co: 5 to 6 O at 1.81–2.04 Å
   O: 1 to 2 Fe at 1.74–2.06 Å, 0 to 1 Mg at 1.89–1.95 Å, 0 to 1 Co at 1.81–2.04 Å
2) P2/m, 185.2 Å³ per formula unit, relative energy 0.0 kcal/mol
   Mg: 6 O at 1.91–2.04 Å
   Fe: 6 O at 1.79–2.15 Å
   Co: 6 O at 1.85–2.18 Å
   O: 2 Fe at 1.79–2.15 Å, 1 Co at 1.85–2.18 Å, 0 to 1 Mg at 1.91–2.04 Å
3) Amm2, 199.3 Å³ per formula unit, relative energy 3.7 kcal/mol
   Mg: 4 O at 1.90–1.96 Å
   Fe: 5 to 6 O at 1.80–2.03 Å
   Co: 5 to 6 O at 1.88–1.91 Å
   O: 1 to 2 Fe at 1.80–2.03 Å, 0 to 1 Co at 1.88–1.91 Å, 0 to 1 Mg at 1.90–1.96 Å


Crystal structures of MgCo2Fe4O8 (±2 kcal/mol)

A) Imm2, 161.3 Å³ per formula unit, energy above the lowest 13.2 kcal/mol
   Mg: 4 O at 1.91–2.00 Å
   Fe: 5 to 6 O at 1.93–2.16 Å, 0 to 1 Fe at 2.49 Å
   Co: 4 O at 1.91–2.08 Å
   O: 1 Co at 1.91–2.08 Å, 0 to 1 Mg at 1.91–2.00 Å, 2 to 3 Fe at 1.93–2.16 Å
B) F-43m, 174.2 Å³ per formula unit, energy above the lowest 147.5 kcal/mol
   Mg: 4 O at 1.82 Å
   Fe: 6 O at 1.99–2.36 Å, 3 Fe at 2.62 Å
   Co: 4 O at 2.02 Å
   O: 0 to 1 Mg at 1.82 Å, 1 Co at 2.02 Å, 3 Fe at 1.99–2.36 Å
C) P-1, 154.9 Å³ per formula unit, energy above the lowest 0.0 kcal/mol
   Mg: 6 O at 2.03–2.15 Å
   Fe: 5 to 6 O at 1.89–2.46 Å
   Co: 6 O at 1.97–2.40 Å
   O: 2 to 3 Fe at 1.89–2.46 Å, 0 to 1 Mg at 2.03–2.15 Å, 1 to 2 Co at 1.97–2.40 Å
D) Imm2, 159.1 Å³ per formula unit, energy above the lowest 13.0 kcal/mol
   Mg: 4 O at 1.91–2.01 Å
   Fe: 4 to 6 O at 1.91–2.34 Å, 0 to 1 Fe at 2.66 Å
   Co: 5 O at 1.96–2.16 Å
   O: 2 to 4 Fe at 1.91–2.34 Å, 0 to 2 Co at 1.96–2.16 Å, 0 to 1 Mg at 1.91–2.01 Å
E) Cm, 154.8 Å³ per formula unit, energy above the lowest 4.0 kcal/mol
   Mg: 6 O at 2.00–2.16 Å
   Fe: 4 to 6 O at 1.89–2.26 Å, 0 to 1 Fe at 2.52 Å
   Co: 6 O at 1.96–2.48 Å
   O: 2 to 4 Fe at 1.89–2.26 Å, 0 to 1 Mg at 2.00–2.16 Å, 1 to 2 Co at 1.96–2.48 Å
F) P1, 154.9 Å³ per formula unit, energy above the lowest 0.0 kcal/mol
   Mg: 6 O at 2.03–2.16 Å
   Fe: 5 to 6 O at 1.89–2.46 Å
   Co: 6 O at 1.97–2.42 Å
   O: 2 to 3 Fe at 1.89–2.46 Å, 0 to 1 Mg at 2.03–2.16 Å, 1 to 2 Co at 1.97–2.42 Å